Relaxed crystal structure (computed, ±0.05 eV per atom)

### Ir4Si5
Space group P2_1/m (No. 11), 18 atoms in the conventional cell
Cell: a = 5.865 Å, b = 3.612 Å, c = 12.323 Å, β = 100.14 °
Si ×2 at 0.1454 0.7500 0.1372
Si ×2 at 0.3901 0.7500 0.9253
Si ×2 at 0.9700 0.7500 0.7250
Si ×2 at 0.4737 0.2500 0.6411
Si ×2 at 0.9944 0.7500 0.4219
Ir ×2 at 0.7144 0.7500 0.5494
Ir ×2 at 0.6040 0.7500 0.7733
Ir ×2 at 0.8008 0.7500 0.0003
Ir ×2 at 0.7911 0.7500 0.2299
Volume 128.5 Å³ per formula unit, formation energy -5.59 eV per formula unit


Relaxed crystal structures (±5 kJ/mol per atom)

SmIr2Si2
Space group P4/nmm (No. 129), 10 atoms in the conventional cell, origin choice 2
Cell: a = 4.127 Å, c = 9.771 Å
Sm ×2 at 0.2500 0.2500 0.2554
Si ×2 at 0.2500 0.7500 0.5000
Si ×2 at 0.2500 0.2500 0.8699
Ir ×2 at 0.2500 0.7500 0.0000
Ir ×2 at 0.2500 0.2500 0.6269
Volume 83.2 Å³ per formula unit, formation energy -503 kJ/mol
Same arrangement of atoms: LaNi2Sn2, EuPt2Ge2, URh2Ge2, CePt2Si2

Sm3Ir2Si2
Space group Cmcm (No. 63), 28 atoms in the conventional cell
Cell: a = 4.080 Å, b = 10.534 Å, c = 13.266 Å
Sm ×8 at 0.5000 0.2251 0.6044
Sm ×4 at 0.5000 0.4829 0.2500
Si ×8 at 0.0000 0.4373 0.5889
Ir ×4 at 0.5000 0.1863 0.2500
Ir ×4 at 0.0000 0.0000 0.0000
Volume 142.6 Å³ per formula unit, formation energy -635 kJ/mol

TaIrSi
Space group Pnma (No. 62), 12 atoms in the conventional cell
Cell: a = 6.397 Å, b = 3.769 Å, c = 7.238 Å
Ta ×4 at 0.0237 0.2500 0.8290
Si ×4 at 0.7314 0.7500 0.8754
Ir ×4 at 0.3546 0.7500 0.9358
Volume 43.6 Å³ per formula unit, formation energy -242 kJ/mol